Crystal structures (calculated, machine-learned potential, ±0.03 eV per atom)

### NaZnScS3O12
Space group R3c (No. 161), 108 atoms in the conventional cell
Cell: a = 8.638 Å, c = 22.009 Å
Na ×6 at 0.3333 0.6667 0.1634; neighbours 6 O at 2.38–2.49 Å
Sc ×6 at 0.3333 0.6667 0.3128; neighbours 6 O at 2.04–2.10 Å
Zn ×6 at 0.3333 0.6667 0.0181; neighbours 6 O at 2.03–2.11 Å
S ×18 at 0.2988 0.0039 0.2509; neighbours 4 O at 1.45–1.48 Å
O ×18 at 0.2086 0.0087 0.3059; neighbours 1 S at 1.45 Å, 1 Zn at 2.03 Å
O ×18 at 0.4637 0.3259 0.0295; neighbours 1 S at 1.47 Å, 1 Sc at 2.04 Å
O ×18 at 0.3528 0.4955 0.0819; neighbours 1 S at 1.46 Å, 1 Zn at 2.11 Å, 1 Na at 2.38 Å
O ×18 at 0.3162 0.8415 0.2504; neighbours 1 S at 1.48 Å, 1 Sc at 2.10 Å, 1 Na at 2.49 Å
Volume 237.0 Å³ per formula unit, formation energy -37.85 eV per formula unit
Same arrangement of atoms: SrFeTiP3O12, NaMgYS3O12, NaMgInS3O12, CdFeSnP3O12

---

### Na2SiS6O21
Space group P2_12_12_1 (No. 19), 120 atoms in the conventional cell
Cell: a = 9.500 Å, b = 12.623 Å, c = 14.348 Å
Na ×4 at 0.0602 0.3004 0.4604; neighbours 6 O at 2.28–2.64 Å
Na ×4 at 0.6138 0.8171 0.6147; neighbours 6 O at 2.31–2.52 Å
Si ×4 at 0.0652 0.9676 0.7246; neighbours 6 O at 1.75–1.77 Å
S ×4 at 0.3459 0.8842 0.7748; neighbours 4 O at 1.41–1.61 Å
S ×4 at 0.3283 0.0993 0.7249; neighbours 4 O at 1.41–1.63 Å
S ×4 at 0.7987 0.8951 0.8198; neighbours 4 O at 1.41–1.63 Å
S ×4 at 0.9801 0.0323 0.9138; neighbours 4 O at 1.41–1.62 Å
S ×4 at 0.9770 0.8861 0.5397; neighbours 4 O at 1.41–1.63 Å
S ×4 at 0.8861 0.0910 0.5845; neighbours 4 O at 1.41–1.61 Å
O ×4 at 0.9366 0.8809 0.7698; neighbours 1 S at 1.50 Å, 1 Si at 1.76 Å
O ×4 at 0.0756 0.8926 0.6214; neighbours 1 S at 1.50 Å, 1 Si at 1.76 Å
O ×4 at 0.3771 0.0069 0.7969; neighbours 2 S at 1.61–1.63 Å
O ×4 at 0.2967 0.1855 0.7842; neighbours 1 S at 1.41 Å, 1 Na at 2.36 Å
O ×4 at 0.9338 0.0504 0.6773; neighbours 1 S at 1.50 Å, 1 Si at 1.76 Å
O ×4 at 0.1995 0.0509 0.6807; neighbours 1 S at 1.51 Å, 1 Si at 1.77 Å
O ×4 at 0.0595 0.0495 0.8245; neighbours 1 S at 1.50 Å, 1 Si at 1.77 Å
O ×4 at 0.1877 0.8815 0.7756; neighbours 1 S at 1.50 Å, 1 Si at 1.75 Å
O ×4 at 0.0313 0.9421 0.9617; neighbours 1 S at 1.42 Å, 1 Na at 2.28 Å
O ×4 at 0.9602 0.0104 0.5124; neighbours 2 S at 1.61 Å
O ×4 at 0.0468 0.8430 0.4617; neighbours 1 S at 1.41 Å, 1 Na at 2.39 Å
O ×4 at 0.4000 0.8595 0.6853; neighbours 1 S at 1.42 Å, 1 Na at 2.33 Å
O ×4 at 0.9632 0.1292 0.9618; neighbours 1 S at 1.41 Å, 1 Na at 2.41 Å
O ×4 at 0.7381 0.0788 0.5773; neighbours 1 S at 1.42 Å, 1 Na at 2.34 Å
O ×4 at 0.8241 0.0064 0.8748; neighbours 2 S at 1.62 Å
O ×4 at 0.8422 0.8485 0.5659; neighbours 1 S at 1.42 Å, 1 Na at 2.31 Å
O ×4 at 0.4352 0.1103 0.6572; neighbours 1 S at 1.41 Å, 1 Na at 2.35 Å
O ×4 at 0.3979 0.8308 0.8542; neighbours 1 S at 1.41 Å, 1 Na at 2.29 Å
O ×4 at 0.9462 0.1904 0.5625; neighbours 1 S at 1.41 Å, 1 Na at 2.29 Å
O ×4 at 0.7826 0.8152 0.8883; neighbours 1 S at 1.42 Å, 1 Na at 2.64 Å
O ×4 at 0.6863 0.9181 0.7583; neighbours 1 S at 1.41 Å, 1 Na at 2.52 Å
Volume 430.1 Å³ per formula unit, formation energy -50.57 eV per formula unit

---

### NaSm9Si6S2O24
Space group Pc (No. 7), 84 atoms in the conventional cell
Cell: a = 9.719 Å, b = 6.723 Å, c = 19.441 Å, β = 119.96 °
Na ×2 at 0.3350 0.7557 0.3340; neighbours 9 O at 2.42–2.97 Å
Sm ×2 at 0.2501 0.9934 0.1235; neighbours 6 O at 2.30–2.83 Å, 2 S at 2.89–2.98 Å
Sm ×2 at 0.6647 0.7453 0.1663; neighbours 9 O at 2.31–2.77 Å
Sm ×2 at 0.6683 0.2492 0.1669; neighbours 9 O at 2.33–2.71 Å
Sm ×2 at 0.9966 0.9959 0.3749; neighbours 6 O at 2.30–2.83 Å, 2 S at 2.91–2.95 Å
Sm ×2 at 0.2365 0.5010 0.4921; neighbours 6 O at 2.28–3.24 Å, 2 S at 2.93 Å
Sm ×2 at 0.7535 0.0025 0.0017; neighbours 6 O at 2.30–2.83 Å, 2 S at 2.92–2.94 Å
Sm ×2 at 0.0160 0.4988 0.1265; neighbours 6 O at 2.28–3.23 Å, 2 S at 2.89–2.97 Å
Sm ×2 at 0.3323 0.2416 0.3331; neighbours 9 O at 2.36–2.72 Å
Sm ×2 at 0.7465 0.5030 0.3816; neighbours 6 O at 2.28–3.24 Å, 2 S at 2.88–2.99 Å
Si ×2 at 0.6248 0.0031 0.2970; neighbours 4 O at 1.59–1.65 Å
Si ×2 at 0.4062 0.9992 0.0155; neighbours 4 O at 1.59–1.65 Å
Si ×2 at 0.0320 0.4971 0.3071; neighbours 4 O at 1.62–1.63 Å
Si ×2 at 0.9693 0.9987 0.1877; neighbours 4 O at 1.59–1.65 Å
Si ×2 at 0.5821 0.4985 0.4838; neighbours 4 O at 1.62 Å
Si ×2 at 0.3855 0.4949 0.2088; neighbours 4 O at 1.62 Å
S ×2 at 0.0060 0.2435 0.0043; neighbours 6 Sm at 2.89–2.99 Å
S ×2 at 0.9945 0.2500 0.4958; neighbours 6 Sm at 2.88–2.98 Å
O ×2 at 0.3619 0.8053 0.0519; neighbours 1 Si at 1.64 Å, 3 Sm at 2.38–2.69 Å
O ×2 at 0.3631 0.1941 0.0515; neighbours 1 Si at 1.64 Å, 3 Sm at 2.37–2.71 Å
O ×2 at 0.5272 0.9950 0.1993; neighbours 1 Si at 1.65 Å, 3 Sm at 2.34–2.46 Å
O ×2 at 0.5109 0.4951 0.1771; neighbours 1 Si at 1.62 Å, 3 Sm at 2.33–3.24 Å
O ×2 at 0.7402 0.1973 0.3161; neighbours 1 Si at 1.64 Å, 3 Sm at 2.40–2.65 Å
O ×2 at 0.7419 0.8089 0.3217; neighbours 1 Si at 1.64 Å, 3 Sm at 2.35–2.76 Å
O ×2 at 0.6018 0.9979 0.0644; neighbours 1 Si at 1.65 Å, 3 Sm at 2.34–2.44 Å
O ×2 at 0.6462 0.5016 0.0783; neighbours 1 Si at 1.62 Å, 3 Sm at 2.31–3.23 Å
O ×2 at 0.8434 0.4986 0.2443; neighbours 1 Si at 1.62 Å, 3 Sm at 2.33–3.24 Å
O ×2 at 0.8712 0.9910 0.2364; neighbours 1 Si at 1.65 Å, 3 Sm at 2.34–2.46 Å
O ×2 at 0.0783 0.6773 0.3702; neighbours 1 Si at 1.62 Å, 2 Sm at 2.30–2.40 Å, 1 Na at 2.96 Å
O ×2 at 0.0948 0.2990 0.3630; neighbours 1 Si at 1.63 Å, 3 Sm at 2.31–2.68 Å
O ×2 at 0.8940 0.1954 0.1311; neighbours 1 Si at 1.64 Å, 3 Sm at 2.38–2.64 Å
O ×2 at 0.9001 0.8071 0.1279; neighbours 1 Si at 1.64 Å, 3 Sm at 2.37–2.77 Å
O ×2 at 0.1324 0.4991 0.2612; neighbours 1 Si at 1.62 Å, 2 Sm at 2.28–2.45 Å, 1 Na at 2.46 Å
O ×2 at 0.1579 0.0038 0.2405; neighbours 1 Si at 1.59 Å, 2 Sm at 2.37–2.83 Å, 1 Na at 2.43 Å
O ×2 at 0.3230 0.0046 0.4211; neighbours 1 Si at 1.59 Å, 2 Sm at 2.37–2.83 Å, 1 Na at 2.42 Å
O ×2 at 0.3900 0.4958 0.4341; neighbours 1 Si at 1.62 Å, 2 Sm at 2.28–2.45 Å, 1 Na at 2.47 Å
O ×2 at 0.2596 0.6755 0.1688; neighbours 1 Si at 1.62 Å, 2 Sm at 2.30–2.40 Å, 1 Na at 2.97 Å
O ×2 at 0.2732 0.2975 0.1846; neighbours 1 Si at 1.63 Å, 3 Sm at 2.32–2.67 Å
O ×2 at 0.5193 0.0088 0.3386; neighbours 1 Si at 1.59 Å, 2 Sm at 2.36–2.83 Å, 1 Na at 2.44 Å
O ×2 at 0.4772 0.4983 0.3048; neighbours 1 Si at 1.62 Å, 2 Sm at 2.28–2.46 Å, 1 Na at 2.45 Å
O ×2 at 0.6351 0.3032 0.4528; neighbours 1 Si at 1.63 Å, 3 Sm at 2.31–2.72 Å
O ×2 at 0.6574 0.6822 0.4597; neighbours 1 Si at 1.62 Å, 2 Sm at 2.30–2.41 Å, 1 Na at 2.90 Å
Volume 550.3 Å³ per formula unit, formation energy -146.48 eV per formula unit

---

### NaSm9Si6S2O24
Space group P3 (No. 143), 42 atoms in the conventional cell
Cell: a = 9.729 Å, c = 6.718 Å
Na ×1 at 0.6667 0.3333 0.4931; neighbours 9 O at 2.43–2.92 Å
Sm ×1 at 0.3333 0.6667 0.9986; neighbours 9 O at 2.33–2.70 Å
Sm ×1 at 0.3333 0.6667 0.5026; neighbours 9 O at 2.33–2.71 Å
Sm ×1 at 0.6667 0.3333 0.0076; neighbours 9 O at 2.36–2.71 Å
Sm ×3 at 0.7496 0.9959 0.2510; neighbours 6 O at 2.30–2.85 Å, 2 S at 2.90–2.97 Å
Sm ×3 at 0.2534 0.0174 0.7460; neighbours 6 O at 2.27–3.25 Å, 2 S at 2.91–2.95 Å
Si ×3 at 0.5936 0.6246 0.2477; neighbours 4 O at 1.59–1.65 Å
Si ×3 at 0.4180 0.3858 0.7509; neighbours 4 O at 1.62–1.63 Å
S ×1 at 0.0000 0.0000 0.4887; neighbours 6 Sm at 2.90–2.95 Å
S ×1 at 0.0000 0.0000 0.9948; neighbours 6 Sm at 2.91–2.97 Å
O ×3 at 0.3982 0.5274 0.2503; neighbours 1 Si at 1.65 Å, 3 Sm at 2.34–2.44 Å
O ×3 at 0.6099 0.4776 0.7532; neighbours 1 Si at 1.62 Å, 2 Sm at 2.27–2.44 Å, 1 Na at 2.47 Å
O ×3 at 0.6761 0.5186 0.2425; neighbours 1 Si at 1.59 Å, 2 Sm at 2.36–2.85 Å, 1 Na at 2.43 Å
O ×3 at 0.3549 0.5113 0.7513; neighbours 1 Si at 1.62 Å, 3 Sm at 2.33–3.25 Å
O ×3 at 0.6378 0.7393 0.4436; neighbours 1 Si at 1.64 Å, 3 Sm at 2.36–2.71 Å
O ×3 at 0.3650 0.2708 0.9464; neighbours 1 Si at 1.63 Å, 3 Sm at 2.31–2.71 Å
O ×3 at 0.3422 0.2624 0.5672; neighbours 1 Si at 1.62 Å, 2 Sm at 2.30–2.41 Å, 1 Na at 2.92 Å
O ×3 at 0.6379 0.7426 0.0547; neighbours 1 Si at 1.64 Å, 3 Sm at 2.40–2.70 Å
Volume 550.7 Å³ per formula unit, formation energy -146.46 eV per formula unit
Same arrangement of atoms: NaPr9Si6S2O24

---

### Na2Sn4Si3S3O24
Space group P1 (No. 1), 108 atoms in the conventional cell
Cell: a = 8.531 Å, b = 8.535 Å, c = 22.704 Å, α = 90.86 °, β = 90.42 °, γ = 119.92 °
Na: neighbours 5 to 7 O at 2.20–3.05 Å
Si: neighbours 4 O at 1.59–1.65 Å
Sn: neighbours 6 O at 1.90–2.31 Å
S: neighbours 4 O at 1.44–1.49 Å
O: neighbours 0 to 1 Si at 1.59–1.65 Å, 1 Sn at 1.90–2.31 Å, 0 to 1 S at 1.44–1.49 Å, 0 to 2 Na at 2.20–3.05 Å
Volume 477.5 Å³ per formula unit, formation energy -75.39 eV per formula unit

---

### Na2Sn2Si2SO12
Space group Cc (No. 9), 76 atoms in the conventional cell
Cell: a = 15.242 Å, b = 8.836 Å, c = 8.981 Å, β = 125.07 °
Na ×4 at 0.3163 0.0572 0.2397; neighbours 7 O at 2.33–2.81 Å
Na ×4 at 0.7340 0.7531 0.4984; neighbours 6 O at 2.31–2.63 Å
Si ×4 at 0.5009 0.9563 0.2435; neighbours 4 O at 1.61–1.63 Å
Si ×4 at 0.1488 0.8975 0.2616; neighbours 4 O at 1.60–1.64 Å
Sn ×4 at 0.8972 0.7421 0.9351; neighbours 6 O at 1.93–2.18 Å
Sn ×4 at 0.1084 0.2485 0.0672; neighbours 6 O at 1.96–2.19 Å
S ×4 at 0.3549 0.4038 0.2469; neighbours 4 O at 1.46–1.48 Å
O ×4 at 0.3421 0.3667 0.0771; neighbours 1 S at 1.46 Å, 1 Sn at 2.18 Å
O ×4 at 0.4161 0.0475 0.0566; neighbours 1 Si at 1.63 Å, 1 Sn at 1.97 Å, 2 Na at 2.51–2.81 Å
O ×4 at 0.5335 0.3421 0.0924; neighbours 1 Si at 1.60 Å, 1 Sn at 1.93 Å
O ×4 at 0.6676 0.6326 0.9559; neighbours 1 Si at 1.62 Å, 1 Sn at 1.98 Å, 1 Na at 2.33 Å
O ×4 at 0.5629 0.9273 0.9111; neighbours 1 Si at 1.61 Å, 1 Sn at 1.96 Å
O ×4 at 0.4588 0.6419 0.9074; neighbours 1 S at 1.46 Å, 1 Sn at 2.10 Å
O ×4 at 0.7422 0.6874 0.7557; neighbours 1 Si at 1.64 Å, 1 Sn at 2.01 Å, 2 Na at 2.32–2.48 Å
O ×4 at 0.4191 0.1523 0.7565; neighbours 1 Si at 1.63 Å, 1 Sn at 1.98 Å, 2 Na at 2.37–2.57 Å
O ×4 at 0.8391 0.9334 0.7489; neighbours 1 S at 1.46 Å, 1 Sn at 2.18 Å, 1 Na at 2.45 Å
O ×4 at 0.2747 0.3208 0.2585; neighbours 1 S at 1.48 Å, 1 Sn at 2.19 Å, 2 Na at 2.45–2.63 Å
O ×4 at 0.5864 0.8560 0.2364; neighbours 1 Si at 1.61 Å, 1 Sn at 1.98 Å, 1 Na at 2.31 Å
O ×4 at 0.1643 0.0793 0.2511; neighbours 1 Si at 1.63 Å, 1 Sn at 2.02 Å, 2 Na at 2.38 Å
Volume 247.5 Å³ per formula unit, formation energy -43.07 eV per formula unit